# Relaxed crystal structure (computed, ±0.03 eV per atom)

### AgTeO3
Space group P2_1/m (No. 11), 20 atoms in the conventional cell
Cell: a = 5.421 Å, b = 7.374 Å, c = 6.899 Å, β = 101.36 °
Ag ×2 at 0.0000 0.5000 0.5000; neighbours 6 O at 2.38–2.62 Å
Ag ×2 at 0.5551 0.2500 0.3155; neighbours 4 O at 2.24–2.73 Å
Te ×2 at 0.5147 0.7500 0.1807; neighbours 5 O at 1.83–2.38 Å
Te ×2 at 0.0000 0.0000 0.0000; neighbours 6 O at 1.89–1.94 Å
O ×4 at 0.2326 0.5121 0.8300; neighbours 2 Te at 1.89–2.38 Å, 2 Ag at 2.38–2.42 Å
O ×4 at 0.7402 0.0645 0.7754; neighbours 2 Te at 1.94–2.01 Å, 1 Ag at 2.62 Å
O ×2 at 0.6668 0.7500 0.4423; neighbours 1 Te at 1.83 Å, 3 Ag at 2.24–2.56 Å
O ×2 at 0.9006 0.7500 0.9377; neighbours 2 Te at 1.94 Å, 1 Ag at 2.73 Å
Volume 67.6 Å³ per formula unit, formation energy -4.31 eV per formula unit